## Crystal structures (computed, ±0.7 kcal/mol per atom)

ZnMnO3
Space group Amm2 (No. 38), 10 atoms in the conventional cell
Cell: a = 3.459 Å, b = 3.687 Å, c = 9.123 Å
Mn ×2; neighbours 5 O at 1.75–1.87 Å
Zn ×2; neighbours 6 O at 2.07–2.22 Å
O ×2; neighbours 2 Mn at 1.87 Å, 2 Zn at 2.22 Å
O ×2; neighbours 1 Mn at 1.75 Å, 2 Zn at 2.07 Å
O ×2; neighbours 2 Mn at 1.87 Å, 2 Zn at 2.08 Å
Volume 58.2 Å³ per formula unit, formation energy -183 kcal/mol

LiVF4
Space group C2/m (No. 12), 48 atoms in the conventional cell
Cell: a = 10.163 Å, b = 9.016 Å, c = 7.024 Å, β = 109.30 °
Li ×4; neighbours 4 F at 1.79–2.07 Å
Li ×4; neighbours 4 F at 1.80–1.97 Å
V ×4; neighbours 6 F at 1.84–2.10 Å
V ×4; neighbours 6 F at 1.83–2.17 Å
F ×4; neighbours 1 Li at 2.07 Å, 3 V at 2.10–2.17 Å
F ×8; neighbours 1 Li at 1.80 Å, 1 V at 1.85 Å
F ×4; neighbours 1 Li at 1.83 Å, 1 V at 1.84 Å
F ×8; neighbours 1 Li at 1.79 Å, 1 V at 1.83 Å
F ×8; neighbours 2 V at 1.92–2.06 Å, 1 Li at 1.97 Å
Volume 75.9 Å³ per formula unit, formation energy -427 kcal/mol

Sm9Sb5O5
Space group P4/n (No. 85), 38 atoms in the conventional cell
Cell: a = 10.011 Å, c = 8.983 Å
Sm ×8; neighbours 4 O at 2.23–2.49 Å, 4 Sb at 3.33–3.72 Å
Sm ×8; neighbours 1 O at 2.28 Å, 5 Sb at 3.16–3.21 Å
Sm ×2; neighbours 1 O at 2.33 Å, 5 Sb at 3.19 Å
Sb ×8; neighbours 8 Sm at 3.17–3.72 Å
Sb ×2; neighbours 9 Sm at 3.16–3.70 Å
O ×8; neighbours 4 Sm at 2.23–2.35 Å
O ×2; neighbours 5 Sm at 2.33–2.49 Å
Volume 450.2 Å³ per formula unit, formation energy -1067 kcal/mol